Crystal structures (calculated, ±0.05 eV/atom)

BaAl2
Space group Fd-3m (No. 227), 24 atoms in the conventional cell, origin choice 2
Cell: a = 8.458 Å
Ba ×8 at 0.6250 0.6250 0.6250
Al ×16 at 0.7500 0.2500 0.5000
Volume 75.6 Å³ per formula unit, formation energy -0.284 eV/atom
Same arrangement of atoms: UFe2, Mg2Tm, SrIr2, Mg2Er

Ba2MgCuP2O8
Space group P1 (No. 1), 14 atoms in the conventional cell
Cell: a = 5.175 Å, b = 6.808 Å, c = 7.571 Å, α = 67.63 °, β = 88.07 °, γ = 87.96 °
Ba ×1 at 0.7200 0.7779 0.3783
Ba ×1 at 0.2153 0.1709 0.6476
Mg ×1 at 0.1615 0.3685 0.1113
Cu ×1 at 0.6753 0.7782 0.9081
P ×1 at 0.7285 0.3214 0.3119
P ×1 at 0.2085 0.6595 0.6824
O ×1 at 0.9704 0.7916 0.6975
O ×1 at 0.4587 0.2678 0.2696
O ×1 at 0.9320 0.1541 0.3018
O ×1 at 0.4488 0.7855 0.6846
O ×1 at 0.7214 0.3347 0.5082
O ×1 at 0.2134 0.4376 0.8465
O ×1 at 0.8353 0.5299 0.1581
O ×1 at 0.2109 0.6225 0.4941
Volume 246.5 Å³ per formula unit, formation energy -2.660 eV/atom

Rb6Cu12U2S15
Space group Ia-3d (No. 230), 280 atoms in the conventional cell
Cell: a = 18.775 Å
Rb ×48 at 0.1250 0.7824 0.0324
U ×16 at 0.7500 0.2500 0.7500
Cu ×96 at 0.6069 0.2572 0.8259
S ×96 at 0.2865 0.8764 0.2938
S ×24 at 0.5000 0.2500 0.3750
Volume 827.2 Å³ per formula unit, formation energy -0.989 eV/atom
Same arrangement of atoms: Cs6Cu12U2S15, K6Cu12U2S15

Na2Ba6Ru2P2O17
Space group P6_3/mmc (No. 194), 58 atoms in the conventional cell
Cell: a = 5.752 Å, c = 29.076 Å
Ba ×4 at 0.6667 0.3333 0.6775
Ba ×4 at 0.6667 0.3333 0.0900
Ba ×2 at 0.0000 0.0000 0.5000
Ba ×2 at 0.0000 0.0000 0.7500
Na ×4 at 0.0000 0.0000 0.6213
P ×4 at 0.6667 0.3333 0.5526
Ru ×4 at 0.6667 0.3333 0.2033
O ×12 at 0.8243 0.6486 0.1684
O ×6 at 0.4878 0.5122 0.7500
O ×12 at 0.8122 0.6244 0.5715
O ×4 at 0.6667 0.3333 0.9998
Volume 416.6 Å³ per formula unit, formation energy -2.646 eV/atom
Same arrangement of atoms: Na2Ba6Ru2V2O17, Na2Ba6Mn2Ru2O17, Na2Ba6Ru2As2O17

Bi2W3Te2O16
Space group C2/c (No. 15), 92 atoms in the conventional cell
Cell: a = 21.225 Å, b = 5.553 Å, c = 12.826 Å, β = 124.06 °
Bi ×8 at 0.2787 0.8178 0.1568
Te ×8 at 0.0938 0.8052 0.1563
W ×8 at 0.3726 0.8499 0.5353
W ×4 at 0.5000 0.6424 0.2500
O ×8 at 0.4580 0.3461 0.1235
O ×8 at 0.6253 0.0684 0.5977
O ×8 at 0.3063 0.3932 0.2800
O ×8 at 0.5470 0.8466 0.3763
O ×8 at 0.3047 0.1149 0.5089
O ×8 at 0.4130 0.5844 0.2582
O ×8 at 0.8033 0.8762 0.9718
O ×8 at 0.6183 0.8909 0.7927
Volume 313.1 Å³ per formula unit, formation energy -1.752 eV/atom

AgCrHfS4
Space group Pbca (No. 61), 56 atoms in the conventional cell
Cell: a = 7.213 Å, b = 12.028 Å, c = 12.698 Å
Hf ×8 at 0.8960 0.3820 0.0703
Cr ×8 at 0.1771 0.3554 0.8207
Ag ×8 at 0.3435 0.3836 0.1238
S ×8 at 0.9011 0.4555 0.8786
S ×8 at 0.3602 0.4988 0.8833
S ×8 at 0.9415 0.2568 0.2270
S ×8 at 0.6612 0.2341 0.0164
Volume 137.7 Å³ per formula unit, formation energy -0.974 eV/atom

---

Crystal structures (±5 kJ/mol per atom)

### ZrBr
Space group R-3m (No. 166), 12 atoms in the conventional cell
Cell: a = 3.494 Å, c = 27.969 Å
Zr ×6; neighbours 3 Br at 2.75 Å
Br ×6; neighbours 3 Zr at 2.75 Å
Volume 49.3 Å³ per formula unit, formation energy -226 kJ/mol
Same arrangement of atoms: ZrCl, TbBr

### HfI4
Space group C2/c (No. 15), 40 atoms in the conventional cell
Cell: a = 11.733 Å, b = 11.744 Å, c = 12.779 Å, β = 116.57 °
Hf ×8; neighbours 6 I at 2.68–3.00 Å
I ×8; neighbours 2 Hf at 2.85–3.00 Å
I ×8; neighbours 2 Hf at 2.85–3.00 Å
I ×8; neighbours 1 Hf at 2.68 Å
I ×8; neighbours 1 Hf at 2.68 Å
Volume 196.9 Å³ per formula unit, formation energy -496 kJ/mol

### NiLaSnH2
Space group P6_3/mmc (No. 194), 10 atoms in the conventional cell
Cell: a = 4.390 Å, c = 8.664 Å
La ×2; neighbours 6 H at 2.60 Å
Ni ×2; neighbours 2 H at 1.60 Å
Sn ×2; neighbours 2 H at 2.74 Å
H ×4; neighbours 1 Ni at 1.60 Å, 3 La at 2.60 Å, 1 Sn at 2.74 Å
Volume 72.3 Å³ per formula unit, formation energy -301 kJ/mol
Same arrangement of atoms: NiPrSnH2, NiNdSnH2

### NiNdB5O10
Space group P2_1/c (No. 14), 68 atoms in the conventional cell
Cell: a = 8.587 Å, b = 7.553 Å, c = 12.376 Å, β = 130.40 °
Nd ×4; neighbours 10 O at 2.29–2.84 Å
Ni ×4; neighbours 6 O at 2.03–2.36 Å
B ×4; neighbours 3 O at 1.36–1.37 Å
B ×4; neighbours 3 O at 1.34–1.38 Å
B ×4; neighbours 4 O at 1.45–1.50 Å
B ×4; neighbours 4 O at 1.45–1.49 Å
B ×4; neighbours 4 O at 1.46–1.49 Å
O ×4; neighbours 1 B at 1.34 Å, 2 Nd at 2.29–2.38 Å
O ×4; neighbours 1 B at 1.37 Å, 2 Ni at 2.06–2.08 Å, 1 Nd at 2.47 Å
O ×4; neighbours 2 B at 1.36–1.50 Å, 1 Nd at 2.68 Å
O ×4; neighbours 2 B at 1.38–1.45 Å, 1 Nd at 2.45 Å
O ×4; neighbours 2 B at 1.47–1.49 Å, 2 Nd at 2.61 Å
O ×4; neighbours 2 B at 1.49 Å, 1 Ni at 2.17 Å, 1 Nd at 2.84 Å
O ×4; neighbours 2 B at 1.45 Å, 1 Ni at 2.07 Å
O ×4; neighbours 2 B at 1.37–1.46 Å, 1 Nd at 2.53 Å
O ×4; neighbours 2 B at 1.36–1.49 Å, 1 Ni at 2.03 Å
O ×4; neighbours 2 B at 1.47 Å, 1 Ni at 2.36 Å, 1 Nd at 2.47 Å
Volume 152.8 Å³ per formula unit, formation energy -4570 kJ/mol

### CePt3Si
Space group P4mm (No. 99), 5 atoms in the conventional cell
Cell: a = 4.055 Å, c = 5.455 Å
Ce ×1; neighbours 12 Pt at 2.97–3.42 Å, 4 Si at 3.23 Å, 4 Ce at 4.05 Å
Si ×1; neighbours 5 Pt at 2.29–2.39 Å, 4 Ce at 3.23 Å
Pt ×2; neighbours 2 Si at 2.39 Å, 6 Pt at 2.78–2.87 Å, 4 Ce at 3.38–3.42 Å
Pt ×1; neighbours 1 Si at 2.29 Å, 4 Pt at 2.78 Å, 4 Ce at 2.97 Å
Volume 89.7 Å³ per formula unit, formation energy -519 kJ/mol
Same arrangement of atoms: SmPt3Si, NdPt3B, LaPt3Si

### CaNiSi2O6
Space group Pbca (No. 61), 80 atoms in the conventional cell
Cell: a = 5.420 Å, b = 18.662 Å, c = 9.611 Å
Ca ×8; neighbours 6 O at 2.25–2.42 Å
Si ×8; neighbours 4 O at 1.60–1.65 Å
Si ×8; neighbours 4 O at 1.60–1.64 Å
Ni ×8; neighbours 4 O at 1.93–2.01 Å
O ×8; neighbours 1 Si at 1.60 Å, 1 Ni at 1.93 Å, 1 Ca at 2.25 Å
O ×8; neighbours 1 Si at 1.60 Å, 1 Ni at 1.93 Å, 1 Ca at 2.25 Å
O ×8; neighbours 1 Si at 1.62 Å, 1 Ni at 2.00 Å, 2 Ca at 2.27–2.39 Å
O ×8; neighbours 2 Si at 1.64 Å
O ×8; neighbours 1 Si at 1.62 Å, 1 Ni at 2.01 Å, 2 Ca at 2.26–2.42 Å
O ×8; neighbours 2 Si at 1.64 Å
Volume 121.5 Å³ per formula unit, formation energy -2753 kJ/mol

### YbAgPb
Space group P-3m1 (No. 164), 6 atoms in the conventional cell
Cell: a = 4.736 Å, c = 8.274 Å
Yb ×2; neighbours 6 Ag at 3.20–3.32 Å, 6 Pb at 3.21–4.09 Å, 1 Yb at 3.55 Å
Ag ×2; neighbours 3 Ag at 2.74 Å, 6 Yb at 3.20–3.32 Å, 1 Pb at 3.35 Å
Pb ×2; neighbours 3 Pb at 3.05 Å, 6 Yb at 3.21–4.09 Å, 1 Ag at 3.35 Å
Volume 80.3 Å³ per formula unit, formation energy -86 kJ/mol

### SiO2
Space group Pmma (No. 51), 36 atoms in the conventional cell
Cell: a = 9.744 Å, b = 7.521 Å, c = 9.409 Å
Si ×8; neighbours 4 O at 1.60 Å
Si ×4; neighbours 4 O at 1.59–1.61 Å
O ×8; neighbours 2 Si at 1.60 Å
O ×4; neighbours 2 Si at 1.61 Å
O ×4; neighbours 2 Si at 1.61 Å
O ×4; neighbours 2 Si at 1.60 Å
O ×2; neighbours 2 Si at 1.59 Å
O ×2; neighbours 2 Si at 1.61 Å
Volume 57.5 Å³ per formula unit, formation energy -912 kJ/mol